## Relaxed crystal structures (calculated, machine-learned potential, ±1.2 kcal/mol per atom)

### BaSr3I8
Space group I4/mmm (No. 139), 24 atoms in the conventional cell
Cell: a = 7.991 Å, c = 15.978 Å
Ba ×2 at 0.0000 0.0000 0.0000; neighbours 8 I at 3.51 Å
Sr ×2 at 0.5000 0.5000 0.0000; neighbours 8 I at 3.44 Å
Sr ×4 at 0.0000 0.5000 0.7500; neighbours 8 I at 3.44 Å
I ×16 at 0.7539 0.2461 0.6268; neighbours 3 Sr at 3.44 Å, 1 Ba at 3.51 Å
Volume 510.2 Å³ per formula unit, formation energy -541 kcal/mol

### Li2Mn3O6
Space group C2/m (No. 12), 22 atoms in the conventional cell
Cell: a = 5.269 Å, b = 8.433 Å, c = 5.167 Å, β = 112.10 °
Li ×4 at 0.5000 0.3278 0.5000; neighbours 6 O at 2.10–2.16 Å
Mn ×2 at 0.5000 0.5000 0.0000; neighbours 6 O at 1.90–1.93 Å, 2 Mn at 2.81 Å
Mn ×4 at 0.5000 0.8338 0.0000; neighbours 6 O at 1.89–2.24 Å, 2 Mn at 2.80 Å
O ×4 at 0.2564 0.5000 0.1999; neighbours 3 Mn at 1.93–1.95 Å, 2 Li at 2.16 Å
O ×8 at 0.2897 0.3319 0.7738; neighbours 3 Mn at 1.89–2.24 Å, 2 Li at 2.10–2.13 Å
Volume 106.4 Å³ per formula unit, formation energy -532 kcal/mol

### TlZr3F15
Space group P1 (No. 1), 76 atoms in the conventional cell
Cell: a = 7.930 Å, b = 7.932 Å, c = 15.870 Å, α = 99.85 °, β = 100.03 °, γ = 99.82 °
Zr: neighbours 6 to 8 F at 1.97–2.22 Å
Tl: neighbours 6 to 8 F at 2.12–2.28 Å
F: neighbours 1 to 2 Zr at 1.97–2.22 Å, 0 to 1 Tl at 2.12–2.28 Å
Volume 236.9 Å³ per formula unit, formation energy -1549 kcal/mol

### CNS3
Space group C2/c (No. 15), 80 atoms in the conventional cell
Cell: a = 19.646 Å, b = 5.786 Å, c = 16.340 Å, β = 113.91 °
C ×8 at 0.0972 0.2616 0.3521; neighbours 1 N at 1.16 Å, 1 S at 1.70 Å
C ×8 at 0.0691 0.6550 0.6464; neighbours 1 N at 1.16 Å, 1 S at 1.69 Å
S ×8 at 0.7179 0.7967 0.6043; neighbours 2 S at 2.04–2.07 Å
S ×8 at 0.7093 0.4544 0.5645; neighbours 2 S at 2.05–2.07 Å
S ×8 at 0.1002 0.9155 0.4775; neighbours 2 S at 2.05–2.07 Å
S ×8 at 0.0981 0.9685 0.3510; neighbours 1 C at 1.70 Å, 1 S at 2.07 Å
S ×8 at 0.1821 0.6928 0.2054; neighbours 2 S at 2.04–2.08 Å
S ×8 at 0.0679 0.6373 0.1431; neighbours 1 C at 1.69 Å, 1 S at 2.08 Å
N ×8 at 0.0684 0.8560 0.6486; neighbours 1 C at 1.16 Å
N ×8 at 0.0982 0.4626 0.3521; neighbours 1 C at 1.16 Å
Volume 106.1 Å³ per formula unit, formation energy 36 kcal/mol

### Ba4Al3TiP4O20F4
Space group P1 (No. 1), 36 atoms in the conventional cell
Cell: a = 5.163 Å, b = 7.017 Å, c = 12.602 Å, α = 90.25 °, β = 90.14 °, γ = 102.25 °
Ba ×1 at 0.9592 0.8105 0.8009; neighbours 2 F at 2.65–2.80 Å, 10 O at 2.70–3.51 Å
Ba ×1 at 0.4633 0.3091 0.7021; neighbours 2 F at 2.66–2.79 Å, 10 O at 2.70–3.43 Å
Ba ×1 at 0.0409 0.1894 0.2003; neighbours 2 F at 2.65–2.76 Å, 10 O at 2.71–3.51 Å
Ba ×1 at 0.5413 0.6878 0.2977; neighbours 2 F at 2.65–2.80 Å, 10 O at 2.72–3.55 Å
Ti ×1 at 0.9834 0.9734 0.4952; neighbours 6 O at 1.72–2.15 Å
Al ×1 at 0.5013 0.9999 0.0001; neighbours 2 F at 1.78 Å, 4 O at 1.90 Å
Al ×1 at 0.0017 0.5045 0.4983; neighbours 2 F at 1.79 Å, 4 O at 1.86–1.93 Å
Al ×1 at 0.5015 0.4997 0.0004; neighbours 6 O at 1.84–1.95 Å
P ×1 at 0.4283 0.8006 0.6140; neighbours 4 O at 1.51–1.56 Å
P ×1 at 0.9355 0.3036 0.8913; neighbours 4 O at 1.52–1.56 Å
P ×1 at 0.5664 0.2034 0.3868; neighbours 4 O at 1.51–1.56 Å
P ×1 at 0.0680 0.6965 0.1089; neighbours 4 O at 1.52–1.56 Å
O ×1 at 0.7354 0.4415 0.8889; neighbours 1 P at 1.56 Å, 1 Al at 1.95 Å, 2 Ba at 2.79–2.83 Å
O ×1 at 0.2217 0.9344 0.6166; neighbours 1 P at 1.56 Å, 1 Ti at 2.02 Å, 2 Ba at 2.74–2.87 Å
O ×1 at 0.2674 0.5582 0.1117; neighbours 1 P at 1.56 Å, 1 Al at 1.95 Å, 2 Ba at 2.78–2.84 Å
O ×1 at 0.7566 0.0572 0.3830; neighbours 1 P at 1.56 Å, 1 Ti at 2.00 Å, 2 Ba at 2.79–2.80 Å
O ×1 at 0.5858 0.7620 0.9541; neighbours 2 Al at 1.89 Å, 1 Ba at 2.70 Å
O ×1 at 0.0902 0.2715 0.5479; neighbours 1 Al at 1.90 Å, 1 Ti at 2.15 Å, 1 Ba at 2.70 Å
O ×1 at 0.4158 0.2373 0.0466; neighbours 2 Al at 1.89 Å, 1 Ba at 2.71 Å
O ×1 at 0.9185 0.7355 0.4518; neighbours 1 Ti at 1.72 Å, 1 Al at 1.86 Å, 1 Ba at 2.72 Å
O ×1 at 0.6965 0.9445 0.5965; neighbours 1 P at 1.55 Å, 1 Ti at 1.94 Å, 2 Ba at 3.15–3.32 Å
O ×1 at 0.2146 0.4294 0.9110; neighbours 1 P at 1.54 Å, 1 Al at 1.84 Å, 2 Ba at 3.12–3.51 Å
O ×1 at 0.2891 0.0779 0.4072; neighbours 1 P at 1.54 Å, 1 Ti at 1.95 Å, 2 Ba at 3.08–3.55 Å
O ×1 at 0.7886 0.5705 0.0898; neighbours 1 P at 1.54 Å, 1 Al at 1.84 Å, 2 Ba at 3.10–3.51 Å
O ×1 at 0.8522 0.1520 0.9798; neighbours 1 P at 1.54 Å, 1 Al at 1.92 Å, 2 Ba at 2.94–3.41 Å
O ×1 at 0.3554 0.6528 0.5240; neighbours 1 P at 1.53 Å, 1 Al at 1.93 Å, 2 Ba at 3.01–3.43 Å
O ×1 at 0.1506 0.8468 0.0197; neighbours 1 P at 1.54 Å, 1 Al at 1.92 Å, 2 Ba at 2.92–3.44 Å
O ×1 at 0.6522 0.3521 0.4756; neighbours 1 P at 1.53 Å, 1 Al at 1.91 Å, 2 Ba at 3.01–3.39 Å
O ×1 at 0.4350 0.7041 0.7209; neighbours 1 P at 1.51 Å, 3 Ba at 2.82–2.90 Å
O ×1 at 0.9355 0.2049 0.7838; neighbours 1 P at 1.52 Å, 3 Ba at 2.81–2.88 Å
O ×1 at 0.5683 0.2984 0.2790; neighbours 1 P at 1.51 Å, 3 Ba at 2.77–2.88 Å
O ×1 at 0.0692 0.7966 0.2159; neighbours 1 P at 1.52 Å, 3 Ba at 2.80–2.89 Å
F ×1 at 0.9022 0.5436 0.6323; neighbours 1 Al at 1.80 Å, 2 Ba at 2.66–2.80 Å
F ×1 at 0.4054 0.0414 0.8679; neighbours 1 Al at 1.78 Å, 2 Ba at 2.65–2.79 Å
F ×1 at 0.1059 0.4505 0.3679; neighbours 1 Al at 1.79 Å, 2 Ba at 2.65–2.76 Å
F ×1 at 0.5972 0.9586 0.1322; neighbours 1 Al at 1.78 Å, 2 Ba at 2.65–2.80 Å
Volume 446.2 Å³ per formula unit, formation energy -2593 kcal/mol

### Mg2Si3
Space group Cm (No. 8), 40 atoms in the conventional cell
Cell: a = 9.728 Å, b = 3.699 Å, c = 20.413 Å, β = 99.58 °
Mg ×2 at 0.9949 0.5000 0.1737; neighbours 9 Si at 2.76–3.03 Å, 3 Mg at 3.22–3.34 Å
Mg ×2 at 0.3161 0.0000 0.8148; neighbours 8 Si at 2.76–2.94 Å, 2 Mg at 3.40 Å
Mg ×2 at 0.5706 0.5000 0.0480; neighbours 8 Si at 2.74–3.14 Å, 4 Mg at 3.34–3.44 Å
Mg ×2 at 0.2406 0.5000 0.9443; neighbours 8 Si at 2.77–2.95 Å, 4 Mg at 3.40–3.44 Å
Mg ×2 at 0.9896 0.0000 0.6982; neighbours 7 Si at 2.79–2.92 Å, 1 Mg at 3.36 Å
Mg ×2 at 0.9058 0.5000 0.3189; neighbours 8 Si at 2.79–3.06 Å, 2 Mg at 3.09–3.22 Å
Mg ×2 at 0.0529 0.0000 0.5415; neighbours 6 Si at 2.68–2.89 Å, 4 Mg at 3.16–3.36 Å
Mg ×2 at 0.8234 0.5000 0.4589; neighbours 7 Si at 2.73–2.88 Å, 4 Mg at 3.09–3.35 Å
Si ×2 at 0.8516 0.5000 0.0450; neighbours 1 Si at 2.40 Å, 6 Mg at 2.74–2.84 Å
Si ×2 at 0.9569 0.5000 0.9468; neighbours 3 Si at 2.40–2.52 Å, 6 Mg at 2.77–2.86 Å
Si ×2 at 0.7628 0.0000 0.1255; neighbours 2 Si at 2.42 Å, 5 Mg at 2.90–2.96 Å
Si ×2 at 0.0344 0.0000 0.8771; neighbours 4 Si at 2.49–2.52 Å, 4 Mg at 2.90–2.94 Å
Si ×2 at 0.2098 0.5000 0.7125; neighbours 3 Si at 2.35–2.51 Å, 5 Mg at 2.79–2.85 Å
Si ×2 at 0.7109 0.0000 0.3560; neighbours 3 Si at 2.39–2.44 Å, 5 Mg at 2.84–2.94 Å
Si ×2 at 0.7840 0.0000 0.5561; neighbours 3 Si at 2.52 Å, 5 Mg at 2.68–2.89 Å
Si ×2 at 0.1018 0.5000 0.4524; neighbours 2 Si at 2.39–2.52 Å, 6 Mg at 2.69–3.06 Å
Si ×2 at 0.7723 0.5000 0.6400; neighbours 4 Si at 2.51–2.54 Å, 3 Mg at 2.68–2.91 Å
Si ×2 at 0.6010 0.5000 0.2886; neighbours 3 Si at 2.38–2.44 Å, 5 Mg at 2.79–3.03 Å
Si ×2 at 0.7220 0.5000 0.1964; neighbours 3 Si at 2.38–2.42 Å, 5 Mg at 2.77–3.14 Å
Si ×2 at 0.0955 0.5000 0.8054; neighbours 3 Si at 2.35–2.49 Å, 6 Mg at 2.76–2.95 Å
Volume 90.5 Å³ per formula unit, formation energy 17 kcal/mol

### ZnH4N2
Space group I4_1/acd (No. 142), 224 atoms in the conventional cell, origin choice 2
Cell: a = 9.775 Å, c = 19.710 Å
Zn ×32 at 0.6183 0.1233 0.1863; neighbours 4 N at 2.02–2.05 Å
H ×32 at 0.2030 0.8161 0.9027; neighbours 1 N at 1.02 Å
H ×32 at 0.0513 0.5533 0.9038; neighbours 1 N at 1.02 Å
H ×32 at 0.0548 0.8107 0.9761; neighbours 1 N at 1.02 Å
H ×32 at 0.7933 0.0599 0.2778; neighbours 1 N at 1.02 Å
N ×32 at 0.7638 0.2551 0.3739; neighbours 2 H at 1.02 Å, 2 Zn at 2.03 Å
N ×16 at 0.7292 0.0000 0.2500; neighbours 2 H at 1.02 Å, 2 Zn at 2.05 Å
N ×16 at 0.0000 0.7500 0.0079; neighbours 2 H at 1.02 Å, 2 Zn at 2.02 Å
Volume 58.9 Å³ per formula unit, formation energy -55 kcal/mol

### SiO2
Space group I-42m (No. 121), 48 atoms in the conventional cell
Cell: a = 9.129 Å, c = 8.002 Å
Si ×16 at 0.4382 0.7920 0.6858; neighbours 4 O at 1.60–1.62 Å
O ×8 at 0.7701 0.5000 0.5000; neighbours 2 Si at 1.60 Å
O ×8 at 0.1457 0.8543 0.2436; neighbours 2 Si at 1.61 Å
O ×16 at 0.3255 0.9288 0.6875; neighbours 2 Si at 1.61 Å
Volume 41.7 Å³ per formula unit, formation energy -218 kcal/mol

---

## Reactions of solids, 0 K

SrI2 + ZnSe -> SrSe + ZnI2
Formation energies (eV): SrI2 -5.88; ZnSe -1.85; SrSe -4.76; ZnI2 -2.25.
ΔE = 1×(-4.76) + 1×(-2.25) − 1×(-5.88) − 1×(-1.85) = 0.72 ± 0.15 eV

BaF2 + CdSe -> BaSe + CdF2
Formation energies (eV): BaF2 -12.58; CdSe -1.51; BaSe -4.79; CdF2 -7.31.
ΔE = 1×(-4.79) + 1×(-7.31) − 1×(-12.58) − 1×(-1.51) = 1.99 ± 0.15 eV

MgCl2 + BaTe -> MgTe + BaCl2
Formation energies (eV): MgCl2 -6.670; BaTe -4.203; MgTe -2.151; BaCl2 -8.966.
ΔE = 1×(-2.151) + 1×(-8.966) − 1×(-6.670) − 1×(-4.203) ≈ -0.24 ± 0.15 eV

6 RbF + Y2O3 -> 3 Rb2O + 2 YF3
Formation energies (eV): RbF -5.779; Y2O3 -19.940; Rb2O -3.358; YF3 -17.974.
ΔE = 3×(-3.358) + 2×(-17.974) − 6×(-5.779) − 1×(-19.940) ≈ 8.59 ± 0.3 eV

---

## Crystal structures of SrI2O6 (±1.4 kcal/mol)

1) P2_12_12_1, 159.6 Å³ per formula unit, energy above the lowest 5.1 kcal/mol; a = 5.963 Å, b = 6.015 Å, c = 17.799 Å
   Sr: 7 O at 2.47–2.62 Å
   I: 3 O at 1.81–1.82 Å
   O: 1 I at 1.81–1.82 Å, 1 to 2 Sr at 2.47–2.62 Å

2) C2/c, 149.3 Å³ per formula unit, energy above the lowest 0.4 kcal/mol; a = 11.964 Å, b = 7.873 Å, c = 7.982 Å, β = 127.4 °
   Sr: 10 O at 2.61–3.04 Å
   I: 3 O at 1.80 Å
   O: 1 I at 1.80 Å, 1 to 2 Sr at 2.61–3.04 Å

3) P2_1, 139.0 Å³ per formula unit, energy above the lowest 7.8 kcal/mol; a = 6.416 Å, b = 3.999 Å, c = 10.853 Å, β = 93.1 °
   Sr: 9 O at 2.43–3.26 Å
   I: 3 O at 1.80–1.82 Å
   O: 1 I at 1.80–1.82 Å, 1 to 2 Sr at 2.43–3.26 Å

4) P2_1/c, 150.8 Å³ per formula unit, energy above the lowest 0.0 kcal/mol; a = 7.337 Å, b = 11.490 Å, c = 8.926 Å, β = 126.7 °
   Sr: 8 O at 2.47–2.84 Å
   I: 3 O at 1.79–1.82 Å
   O: 1 I at 1.79–1.82 Å, 1 to 2 Sr at 2.47–2.84 Å

---

## Crystal structures of Sr2MgCuI2O2 (±1.2 kcal/mol)

1) I4mm, 213.8 Å³ per formula unit, energy above the lowest 0.0 kcal/mol
   Sr: 4 O at 2.57 Å, 4 I at 3.37 Å
   Sr: 4 O at 2.55 Å, 4 I at 3.38 Å
   Mg: 1 I at 3.35 Å
   Cu: 4 O at 2.00 Å
   I: 1 Mg at 3.35 Å, 4 Sr at 3.38 Å
   I: 4 Sr at 3.37 Å
   O: 2 Cu at 2.00 Å, 4 Sr at 2.55–2.57 Å
2) I-4m2, 215.6 Å³ per formula unit, energy above the lowest 0.4 kcal/mol
   Sr: 4 O at 2.56 Å, 4 I at 3.37 Å
   Cu: 4 O at 2.00 Å
   I: 4 Sr at 3.37 Å
   O: 2 Cu at 2.00 Å, 4 Sr at 2.56 Å

---

## Mixtures of solids and their lowest-energy products at 0 K

SrI2 + Lu: no products of lower energy found
Bi2Te3 + BaTe: no products of lower energy found
CeS2 + CdS: no products of lower energy found
CsCl + SiCl4: no products of lower energy found
LuI3 + SbI3: no products of lower energy found
BaTe + Sc: no products of lower energy found
EuCl2 + Hg: no products of lower energy found
TiS2 + SrS: no products of lower energy found

---

## Reactions of solids, 0 K

3 SrI2 + 2 ScBr3 -> 3 SrBr2 + 2 ScI3
Formation energies (kJ/mol): SrI2 -567.8; ScBr3 -711.1; SrBr2 -710.1; ScI3 -501.3.
ΔE = 3×(-710.1) + 2×(-501.3) − 3×(-567.8) − 2×(-711.1) ≈ -7 ± 12 kJ/mol

3 SrTe + 2 LaI3 -> 3 SrI2 + La2Te3
Formation energies (kJ/mol): SrTe -390.1; LaI3 -673.3; SrI2 -567.8; La2Te3 -882.2.
ΔE = 3×(-567.8) + 1×(-882.2) − 3×(-390.1) − 2×(-673.3) ≈ -69 ± 40 kJ/mol

2 NaI + CdTe -> Na2Te + CdI2
Formation energies (kJ/mol): NaI -289.9; CdTe -102.5; Na2Te -321.5; CdI2 -205.5.
ΔE = 1×(-321.5) + 1×(-205.5) − 2×(-289.9) − 1×(-102.5) ≈ 155 ± 17 kJ/mol

K2O + BaCl2 -> 2 KCl + BaO
Formation energies (kJ/mol): K2O -350.1; BaCl2 -865.1; KCl -436.9; BaO -552.8.
ΔE = 2×(-436.9) + 1×(-552.8) − 1×(-350.1) − 1×(-865.1) ≈ -211 ± 10 kJ/mol

3 ZnCl2 + Ga2S3 -> 3 ZnS + 2 GaCl3
Formation energies (kJ/mol): ZnCl2 -420.02; Ga2S3 -418.42; ZnS -201.94; GaCl3 -522.07.
ΔE = 3×(-201.94) + 2×(-522.07) − 3×(-420.02) − 1×(-418.42) ≈ 29 ± 30 kJ/mol

MgF2 + CdS -> MgS + CdF2
Formation energies (kJ/mol): MgF2 -1127; CdS -155; MgS -337; CdF2 -705.
ΔE = 1×(-337) + 1×(-705) − 1×(-1127) − 1×(-155) = 240 ± 11 kJ/mol

2 SrF2 + ZrBr4 -> 2 SrBr2 + ZrF4
Formation energies (kJ/mol): SrF2 -1232; ZrBr4 -697; SrBr2 -710; ZrF4 -1919.
ΔE = 2×(-710) + 1×(-1919) − 2×(-1232) − 1×(-697) = -178 ± 8 kJ/mol

K3N + YF3 -> 3 KF + YN
Formation energies (kJ/mol): K3N 186; YF3 -1734; KF -568; YN -372.
ΔE = 3×(-568) + 1×(-372) − 1×(186) − 1×(-1734) = -528 ± 30 kJ/mol

3 CdBr2 + La2Te3 -> 3 CdTe + 2 LaBr3
Formation energies (kJ/mol): CdBr2 -305.25; La2Te3 -882.21; CdTe -102.53; LaBr3 -884.98.
ΔE = 3×(-102.53) + 2×(-884.98) − 3×(-305.25) − 1×(-882.21) ≈ -280 ± 40 kJ/mol

2 LiI + BaBr2 -> 2 LiBr + BaI2
Formation energies (kJ/mol): LiI -272.1; BaBr2 -747.5; LiBr -344.7; BaI2 -610.2.
ΔE = 2×(-344.7) + 1×(-610.2) − 2×(-272.1) − 1×(-747.5) ≈ -8 ± 5 kJ/mol